## Crystal structures (computed, ±0.05 eV per atom)

### ReN
Space group P-6m2 (No. 187), 2 atoms in the conventional cell
Cell: a = 2.786 Å, c = 2.959 Å
Re ×1 at 0.3333 0.6667 0.5000; neighbours 6 N at 2.19 Å, 6 Re at 2.79 Å
N ×1 at 0.0000 0.0000 0.0000; neighbours 6 Re at 2.19 Å
Volume 19.9 Å³ per formula unit, formation energy 1.39 eV per formula unit

---

### ReN2
Space group P4_2nm (No. 102), 6 atoms in the conventional cell
Cell: a = 4.775 Å, c = 2.886 Å
Re ×2 at 0.5000 0.5000 0.1333; neighbours 6 N at 1.86–2.15 Å
N ×4 at 0.2952 0.2952 0.7039; neighbours 3 Re at 1.86–2.15 Å
Volume 32.9 Å³ per formula unit, formation energy 1.13 eV per formula unit
Same arrangement of atoms: WN2